Polymorphs of Lu4Al2O9 (calculated, from a machine-learned potential, ±2 kcal/mol)

a) P2_1/c, 190.9 Å³ per formula unit, relative energy 0.4 kcal/mol; a = 7.158 Å, b = 10.199 Å, c = 10.992 Å, β = 107.9 °
   Lu: 6 to 7 O at 2.15–2.76 Å
   Al: 4 O at 1.73–1.76 Å
   O: 0 to 2 Al at 1.73–1.76 Å, 2 to 4 Lu at 2.15–2.76 Å
b) P2_1/c, 192.4 Å³ per formula unit, relative energy 0.0 kcal/mol; a = 7.175 Å, b = 10.249 Å, c = 11.009 Å, β = 108.0 °
   Lu: 6 to 7 O at 2.16–3.02 Å
   Al: 4 O at 1.72–1.76 Å
   O: 0 to 2 Al at 1.72–1.76 Å, 2 to 4 Lu at 2.16–3.02 Å


Polymorphs of Lu4B6O15 (±16 kJ/mol)

1) C2/c, 227.5 Å³ per formula unit, energy above the lowest 0.0 kJ/mol; a = 11.492 Å, b = 4.322 Å, c = 18.441 Å, β = 96.5 °
   Lu: 9 to 10 O at 2.18–3.06 Å
   B: 4 O at 1.42–1.53 Å
   O: 1 to 2 B at 1.42–1.53 Å, 1 to 3 Lu at 2.18–3.06 Å

2) R3, 347.4 Å³ per formula unit, energy above the lowest 316.7 kJ/mol; a = 13.295 Å, c = 6.809 Å
   Lu: 6 O at 2.11–2.34 Å
   B: 3 O at 1.36–1.40 Å
   O: 1 to 2 B at 1.36–1.40 Å, 0 to 2 Lu at 2.11–2.34 Å